Mixtures of solids and their lowest-energy products at 0 K (calculated)

HfBr4 + SrBr2: no products of lower energy found
InF3 + Ga → In + GaF3   -74 ± 10 kJ/mol
3 H2O + 2 Ac → 3 H2 + Ac2O3   -796 ± 60 kJ/mol
2 PaBr5 + 5 Sr → 2 Pa + 5 SrBr2   -1759 ± 30 kJ/mol
GeI4 + 2 Cd → Ge + 2 CdI2   -251 ± 13 kJ/mol
Np2S5 + 2 Cd → 2 CdS + Np2S3   -244 ± 80 kJ/mol

---

Median bond lengths in relaxed crystals

| bond | neighbours | average length, median (Å) | average length, middle 80% (Å) | crystals | example |
| --- | --- | --- | --- | --- | --- |
| Hf–Br | 6 | 2.61 | 2.60–2.65 | 4 | HfBr3 |
| Ta–Br | 6 | 2.61 | 2.52–2.62 | 21 | Cs2KTaBr6 |
| W–Br | 6 | 2.53 | 2.44–2.54 | 7 | WTeBr9 |
| Re–Br | 6 | 2.51 | 2.44–2.54 | 5 | RhReN5Br6Cl |
| Os–Br | 6 | 2.48 | 2.48–2.49 | 4 | OsBr4 |
| Ir–Br | 6 | 2.48 | 2.43–3.12 | 8 | Cs3IrBr6O |
| Pt–Br | 6 | 2.48 | 2.46–3.18 | 4 | PtBr3 |
| Au–Br | 6 | 2.73 | 2.59–2.79 | 37 | Cs2AlAuBr6 |
| Hg–Br | 6 | 2.84 | 2.75–2.94 | 32 | Hg7Sb4Br6 |

---

Mixtures of solids and their lowest-energy products at 0 K

HfBr4 + Sn: no products of lower energy found
2 CoO + Pu ⟶ 2 Co + PuO2   -579 ± 10 kJ/mol
Ir2S3 + 6 Li ⟶ 2 Ir + 3 Li2S   -1123 ± 40 kJ/mol
Cr2S3 + 3 Zn ⟶ 2 Cr + 3 ZnS   -163 ± 30 kJ/mol

---

HfBr4 + Cu: no products of lower energy found

XeF6 + PrF3: no products of lower energy found

---

HfBr4 + 4 K → Hf + 4 KBr
Formation energies (kcal/mol): HfBr4 -169.4; K 0.0; Hf 0.0; KBr -92.5.
ΔE = 1×(0.0) + 4×(-92.5) − 1×(-169.4) − 4×(0.0) ≈ -201 ± 4 kcal/mol

2 V2O5 + 5 Zr → 4 V + 5 ZrO2
Formation energies (kcal/mol): V2O5 -375.2; Zr 0.0; V 0.0; ZrO2 -262.9.
ΔE = 4×(0.0) + 5×(-262.9) − 2×(-375.2) − 5×(0.0) ≈ -564 ± 9 kcal/mol

US3 + 3 Ba → U + 3 BaS
Formation energies (kcal/mol): US3 -131; Ba 0; U 0; BaS -113.
ΔE = 1×(0) + 3×(-113) − 1×(-131) − 3×(0) = -208 ± 14 kcal/mol

ThI4 + InI3: no products of lower energy found

3 PdBr2 + 2 Gd → 3 Pd + 2 GdBr3
Formation energies (kcal/mol): PdBr2 -27; Gd 0; Pd 0; GdBr3 -194.
ΔE = 3×(0) + 2×(-194) − 3×(-27) − 2×(0) = -307 ± 5 kcal/mol

Sb2O3 + Ga2O3: no products of lower energy found

19 PtI4 + 19 Zr → Pt3I8 + 17 ZrI4 + 2 ZrPt8
Formation energies (kcal/mol): PtI4 -14.6; Zr 0.0; Pt3I8 -33.4; ZrI4 -119.1; ZrPt8 -104.8.
ΔE = 1×(-33.4) + 17×(-119.1) + 2×(-104.8) − 19×(-14.6) − 19×(0.0) ≈ -1990 ± 18 kcal/mol

TiF4 + PbF4: no products of lower energy found

---

4 HfBr4 + 7 Ti -> 4 Hf + Ti7Br16   -2.20 ± 0.5 eV
3 PtCl2 + 2 TlCl3 -> 2 PtCl3 + Tl2PtCl6   -1.40 ± 0.12 eV
IrI3 + AcI3: no products of lower energy found
Tl2O3 + 2 Ga -> 2 Tl + Ga2O3   -7.15 ± 0.14 eV
PdS + Bi2S3: no products of lower energy found
Ce2S3 + Tl: no products of lower energy found
WTe2 + CrTe3: no products of lower energy found
BaTe + Cr: no products of lower energy found